## Crystal structures (calculated, from a machine-learned potential, ±0.05 eV/atom)

### CaNiHAsO5
Space group P2_12_12_1 (No. 19), 36 atoms in the conventional cell
Cell: a = 5.888 Å, b = 7.394 Å, c = 8.885 Å
Ca ×4; neighbours 8 O at 2.28–2.66 Å
Ni ×4; neighbours 6 O at 1.95–2.14 Å
As ×4; neighbours 4 O at 1.68–1.70 Å
H ×4; neighbours 1 O at 0.97 Å
O ×4; neighbours 1 As at 1.70 Å, 2 Ni at 2.07–2.13 Å, 1 Ca at 2.53 Å
O ×4; neighbours 1 As at 1.68 Å, 2 Ca at 2.47–2.54 Å
O ×4; neighbours 1 As at 1.69 Å, 1 Ni at 2.14 Å, 2 Ca at 2.54–2.56 Å
O ×4; neighbours 1 As at 1.69 Å, 1 Ni at 2.10 Å, 2 Ca at 2.41–2.66 Å
O ×4; neighbours 1 H at 0.97 Å, 2 Ni at 1.95 Å, 1 Ca at 2.28 Å
Volume 96.7 Å³ per formula unit, formation energy -1.999 eV/atom

---

### Gd8Rh5C12
Space group C2/m (No. 12), 50 atoms in the conventional cell
Cell: a = 27.862 Å, b = 3.588 Å, c = 7.397 Å, β = 93.83 °
Gd ×4; neighbours 9 C at 2.45–2.80 Å, 2 Rh at 3.08 Å, 10 Gd at 3.59–4.69 Å
Gd ×4; neighbours 9 C at 2.38–2.93 Å, 2 Rh at 3.12 Å, 10 Gd at 3.59–4.66 Å
Gd ×4; neighbours 6 C at 2.59–2.68 Å, 6 Rh at 2.92–3.33 Å, 7 Gd at 3.59–4.02 Å
Gd ×4; neighbours 6 C at 2.64–3.29 Å, 6 Rh at 2.84–3.08 Å, 8 Gd at 3.59–4.69 Å
Rh ×2; neighbours 2 C at 1.96 Å, 8 Gd at 3.08–3.33 Å, 2 Rh at 3.31 Å
Rh ×4; neighbours 2 C at 2.00 Å, 1 Rh at 2.71 Å, 6 Gd at 2.84–3.17 Å
Rh ×4; neighbours 2 C at 2.10–2.32 Å, 2 Rh at 2.71–3.31 Å, 6 Gd at 2.92–3.08 Å
C ×4; neighbours 1 C at 1.29 Å, 1 Rh at 1.96 Å, 4 Gd at 2.59–2.64 Å
C ×4; neighbours 1 C at 1.29 Å, 1 Rh at 2.00 Å, 6 Gd at 2.61–3.29 Å
C ×4; neighbours 1 C at 1.33 Å, 2 Rh at 2.01–2.10 Å, 4 Gd at 2.72 Å
C ×4; neighbours 1 C at 1.33 Å, 5 Gd at 2.38–2.61 Å
C ×4; neighbours 1 C at 1.34 Å, 1 Rh at 2.32 Å, 6 Gd at 2.68–2.93 Å
C ×4; neighbours 1 C at 1.34 Å, 5 Gd at 2.45–2.62 Å
Volume 368.9 Å³ per formula unit, formation energy -0.421 eV/atom

---

### Ca2Mn9O13
Space group P-1 (No. 2), 24 atoms in the conventional cell
Cell: a = 3.099 Å, b = 5.254 Å, c = 16.684 Å, α = 97.59 °, β = 91.00 °, γ = 103.29 °
Ca ×2; neighbours 8 O at 2.25–2.92 Å
Mn ×1; neighbours 6 O at 2.14–2.21 Å
Mn ×2; neighbours 6 O at 2.04–2.28 Å
Mn ×2; neighbours 6 O at 1.86–2.40 Å
Mn ×2; neighbours 6 O at 1.86–2.35 Å
Mn ×2; neighbours 6 O at 2.00–2.61 Å
O ×1; neighbours 6 Mn at 2.18–2.28 Å
O ×2; neighbours 2 Mn at 1.86–2.00 Å, 2 Ca at 2.25–2.29 Å
O ×2; neighbours 5 Mn at 1.97–2.35 Å, 1 Ca at 2.69 Å
O ×2; neighbours 3 Mn at 1.91–2.24 Å, 2 Ca at 2.39–2.42 Å
O ×2; neighbours 3 Mn at 1.86–2.19 Å, 2 Ca at 2.39–2.58 Å
O ×2; neighbours 5 Mn at 1.96–2.29 Å, 1 Ca at 2.92 Å
O ×2; neighbours 6 Mn at 2.00–2.61 Å
Volume 261.7 Å³ per formula unit, formation energy -2.255 eV/atom

---

### SiO2
Space group C222_1 (No. 20), 96 atoms in the conventional cell
Cell: a = 8.705 Å, b = 11.424 Å, c = 17.260 Å
Si ×8; neighbours 4 O at 1.59–1.62 Å
Si ×8; neighbours 4 O at 1.60 Å
Si ×8; neighbours 4 O at 1.61 Å
Si ×4; neighbours 4 O at 1.59 Å
Si ×4; neighbours 4 O at 1.61 Å
O ×8; neighbours 2 Si at 1.61 Å
O ×8; neighbours 2 Si at 1.62 Å
O ×8; neighbours 2 Si at 1.59 Å
O ×8; neighbours 2 Si at 1.61 Å
O ×8; neighbours 2 Si at 1.61 Å
O ×8; neighbours 2 Si at 1.61 Å
O ×8; neighbours 2 Si at 1.59 Å
O ×8; neighbours 2 Si at 1.61 Å
Volume 53.6 Å³ per formula unit, formation energy -3.138 eV/atom

## Crystal structure (±0.03 eV/atom)

CuV2P2O14
Space group P2_1 (No. 4), 38 atoms in the conventional cell
Cell: a = 6.905 Å, b = 8.889 Å, c = 8.789 Å, β = 110.23 °
V ×2 at 0.4283 0.2473 0.9786; neighbours 6 O at 1.56–2.44 Å
V ×2 at 0.3561 0.7504 0.4437; neighbours 6 O at 1.74–1.97 Å
Cu ×2 at 0.8271 0.7507 0.3973; neighbours 5 O at 1.84–2.27 Å
P ×2 at 0.4954 0.5002 0.7417; neighbours 4 O at 1.50–1.57 Å
P ×2 at 0.4774 0.4952 0.2447; neighbours 4 O at 1.50–1.56 Å
O ×2 at 0.3629 0.5973 0.6060; neighbours 1 P at 1.50 Å, 1 V at 1.96 Å
O ×2 at 0.6072 0.3950 0.3791; neighbours 1 P at 1.50 Å, 1 V at 1.97 Å
O ×2 at 0.3462 0.3881 0.7854; neighbours 1 P at 1.57 Å, 1 V at 2.03 Å, 1 Cu at 2.04 Å
O ×2 at 0.6267 0.6003 0.1953; neighbours 1 P at 1.56 Å, 1 V at 1.95 Å, 1 Cu at 2.27 Å
O ×2 at 0.6640 0.4130 0.7052; neighbours 1 P at 1.52 Å, 1 V at 1.92 Å
O ×2 at 0.3175 0.5891 0.2859; neighbours 1 P at 1.52 Å, 1 V at 1.95 Å
O ×2 at 0.6088 0.5942 0.8943; neighbours 1 P at 1.54 Å, 1 V at 1.83 Å
O ×2 at 0.3576 0.3996 0.0927; neighbours 1 P at 1.56 Å, 1 V at 1.85 Å
O ×2 at 0.6688 0.2625 0.0379; neighbours 1 V at 1.56 Å
O ×2 at 0.6208 0.7431 0.4845; neighbours 1 V at 1.74 Å, 1 Cu at 1.84 Å
O ×2 at 0.0537 0.2420 0.9076; neighbours 1 V at 2.44 Å
O ×2 at 0.0884 0.7616 0.3814; neighbours 1 V at 1.74 Å, 1 Cu at 1.86 Å
O ×2 at 0.9945 0.9702 0.5687; neighbours 1 O at 1.21 Å
O ×2 at 0.0485 0.0502 0.4798; neighbours 1 O at 1.21 Å, 1 Cu at 2.11 Å
Volume 253.1 Å³ per formula unit, formation energy -1.629 eV/atom